Relaxed crystal structures (calculated, from a machine-learned potential, ±0.05 eV per atom)

K5In4Ge6As14
Space group C2/m (No. 12), 58 atoms in the conventional cell
Cell: a = 39.771 Å, b = 3.969 Å, c = 10.210 Å, β = 101.27 °
K ×4 at 0.3225 0.5000 0.4525; neighbours 8 As at 3.40–3.98 Å, 2 K at 3.97 Å, 1 In at 4.17 Å
K ×2 at 0.5000 0.5000 0.0000; neighbours 6 As at 3.18–3.41 Å, 4 In at 3.88 Å, 6 K at 3.97–4.61 Å
K ×4 at 0.0863 0.5000 0.8252; neighbours 8 As at 3.30–3.76 Å, 4 K at 3.97–4.61 Å, 3 In at 4.10–4.29 Å
In ×4 at 0.4280 0.0000 0.7690; neighbours 4 As at 2.59–2.70 Å, 3 K at 3.88–4.29 Å
In ×4 at 0.3517 0.5000 0.8678; neighbours 4 As at 2.61–2.72 Å, 3 K at 4.10–4.17 Å
Ge ×4 at 0.2738 0.0000 0.8330; neighbours 3 As at 2.40–2.49 Å, 1 Ge at 2.45 Å
Ge ×4 at 0.4803 0.5000 0.5783; neighbours 1 Ge at 2.45 Å, 3 As at 2.46 Å
Ge ×4 at 0.2021 0.5000 0.9272; neighbours 3 As at 2.43–2.48 Å, 1 Ge at 2.45 Å
As ×4 at 0.1641 0.0000 0.8846; neighbours 2 Ge at 2.48 Å, 1 In at 2.72 Å, 3 K at 3.58–3.63 Å
As ×4 at 0.4927 0.0000 0.7248; neighbours 2 Ge at 2.48 Å, 1 In at 2.70 Å, 3 K at 3.41–3.66 Å
As ×4 at 0.3216 0.0000 0.7221; neighbours 1 Ge at 2.40 Å, 2 In at 2.62 Å, 2 K at 3.40 Å
As ×4 at 0.2375 0.5000 0.7576; neighbours 3 Ge at 2.43–2.49 Å, 2 K at 3.50 Å
As ×4 at 0.4220 0.5000 0.4411; neighbours 1 Ge at 2.46 Å, 2 As at 2.48 Å, 3 K at 3.33–3.98 Å
As ×4 at 0.1053 0.5000 0.4792; neighbours 2 As at 2.48 Å, 1 In at 2.62 Å, 3 K at 3.45–3.76 Å
As ×4 at 0.4185 0.5000 0.9210; neighbours 3 In at 2.59 Å, 3 K at 3.18–3.30 Å
Volume 790.4 Å³ per formula unit, formation energy −9.61 eV per formula unit

Na2B2S5
Space group Pnma (No. 62), 36 atoms in the conventional cell
Cell: a = 12.435 Å, b = 7.309 Å, c = 8.239 Å
Na ×8 at 0.1667 0.9954 0.5025; neighbours 6 S at 2.80–3.47 Å
B ×4 at 0.1214 0.7500 0.0962; neighbours 3 S at 1.77–1.83 Å
B ×4 at 0.0131 0.7500 0.7920; neighbours 3 S at 1.77–1.83 Å
S ×4 at 0.4927 0.7500 0.9204; neighbours 1 B at 1.77 Å, 4 Na at 2.80–2.88 Å
S ×4 at 0.2287 0.7500 0.2376; neighbours 1 B at 1.77 Å, 4 Na at 2.93–2.98 Å
S ×4 at 0.1484 0.7500 0.8781; neighbours 2 B at 1.83 Å, 2 Na at 3.13 Å
S ×4 at 0.9025 0.7500 0.9360; neighbours 1 B at 1.82 Å, 1 S at 2.09 Å, 2 Na at 3.47 Å
S ×4 at 0.9824 0.7500 0.1585; neighbours 1 B at 1.80 Å, 1 S at 2.09 Å
Volume 187.2 Å³ per formula unit, formation energy −7.57 eV per formula unit

CuNi2Ti3P6O24
Space group P1 (No. 1), 36 atoms in the conventional cell
Cell: a = 8.286 Å, b = 8.352 Å, c = 8.383 Å, α = 60.89 °, β = 61.57 °, γ = 61.41 °
Ti ×1 at 0.8574 0.8575 0.8575; neighbours 6 O at 1.86–2.04 Å
Ti ×1 at 0.6472 0.6465 0.6441; neighbours 6 O at 1.83–2.01 Å
Ti ×1 at 0.3547 0.3537 0.3545; neighbours 6 O at 1.84–2.08 Å
Cu ×1 at 0.1383 0.1465 0.1436; neighbours 6 O at 1.92–2.26 Å
Ni ×1 at 0.0029 0.0013 0.0038; neighbours 6 O at 2.02–2.15 Å
Ni ×1 at 0.5013 0.5021 0.5019; neighbours 6 O at 2.09–2.17 Å
P ×1 at 0.4560 0.0460 0.7455; neighbours 4 O at 1.49–1.54 Å
P ×1 at 0.0497 0.7496 0.4546; neighbours 4 O at 1.51–1.54 Å
P ×1 at 0.7505 0.4543 0.0490; neighbours 4 O at 1.51–1.54 Å
P ×1 at 0.2480 0.5444 0.9528; neighbours 4 O at 1.48–1.55 Å
P ×1 at 0.9467 0.2466 0.5487; neighbours 4 O at 1.47–1.55 Å
P ×1 at 0.5422 0.9543 0.2455; neighbours 4 O at 1.48–1.55 Å
O ×1 at 0.6688 0.5186 0.8894; neighbours 1 P at 1.53 Å, 1 Ti at 1.85 Å
O ×1 at 0.5309 0.8920 0.6545; neighbours 1 P at 1.54 Å, 1 Ti at 1.83 Å
O ×1 at 0.0868 0.7428 0.9477; neighbours 1 P at 1.55 Å, 1 Ti at 2.01 Å, 1 Ni at 2.15 Å
O ×1 at 0.8952 0.6640 0.5108; neighbours 1 P at 1.53 Å, 1 Ti at 1.85 Å
O ×1 at 0.1873 0.3884 0.9840; neighbours 1 P at 1.48 Å, 1 Cu at 1.92 Å
O ×1 at 0.4072 0.5759 0.7541; neighbours 1 P at 1.55 Å, 1 Ti at 2.00 Å, 1 Ni at 2.17 Å
O ×1 at 0.9446 0.0875 0.7490; neighbours 1 P at 1.55 Å, 1 Ti at 2.01 Å, 1 Ni at 2.11 Å
O ×1 at 0.7493 0.4103 0.5779; neighbours 1 P at 1.55 Å, 1 Ti at 1.98 Å, 1 Ni at 2.12 Å
O ×1 at 0.6181 0.0004 0.8174; neighbours 1 P at 1.54 Å, 1 Ti at 1.86 Å
O ×1 at 0.5678 0.7553 0.4091; neighbours 1 P at 1.55 Å, 1 Ti at 2.01 Å, 1 Ni at 2.12 Å
O ×1 at 0.2644 0.0378 0.8951; neighbours 1 P at 1.49 Å, 1 Ni at 2.02 Å, 1 Cu at 2.26 Å
O ×1 at 0.0003 0.8111 0.6228; neighbours 1 P at 1.54 Å, 1 Ti at 1.87 Å
O ×1 at 0.9662 0.1823 0.4037; neighbours 1 P at 1.47 Å, 1 Cu at 2.04 Å
O ×1 at 0.7430 0.9457 0.0886; neighbours 1 P at 1.55 Å, 1 Ti at 2.04 Å, 1 Ni at 2.13 Å
O ×1 at 0.4433 0.2465 0.5872; neighbours 1 P at 1.54 Å, 1 Ti at 2.05 Å, 1 Ni at 2.11 Å
O ×1 at 0.3872 0.9885 0.1807; neighbours 1 P at 1.48 Å, 1 Cu at 1.92 Å
O ×1 at 0.2485 0.5893 0.4420; neighbours 1 P at 1.54 Å, 1 Ti at 2.08 Å, 1 Ni at 2.09 Å
O ×1 at 0.0501 0.9094 0.2626; neighbours 1 P at 1.51 Å, 1 Cu at 2.05 Å, 1 Ni at 2.09 Å
O ×1 at 0.5902 0.4405 0.2454; neighbours 1 P at 1.54 Å, 1 Ti at 2.05 Å, 1 Ni at 2.15 Å
O ×1 at 0.8169 0.6183 0.0053; neighbours 1 P at 1.53 Å, 1 Ti at 1.86 Å
O ×1 at 0.1168 0.3154 0.4922; neighbours 1 P at 1.55 Å, 1 Ti at 1.84 Å
O ×1 at 0.9087 0.2620 0.0484; neighbours 1 P at 1.51 Å, 1 Cu at 2.03 Å, 1 Ni at 2.09 Å
O ×1 at 0.4948 0.1185 0.3144; neighbours 1 P at 1.55 Å, 1 Ti at 1.85 Å
O ×1 at 0.3189 0.4967 0.1163; neighbours 1 P at 1.55 Å, 1 Ti at 1.85 Å
Volume 422.1 Å³ per formula unit, formation energy −89.37 eV per formula unit

* * *

Relaxed crystal structures (±0.07 eV per atom)

### ThTaN3
Space group Ama2 (No. 40), 20 atoms in the conventional cell
Cell: a = 7.610 Å, b = 10.483 Å, c = 3.286 Å
Th ×4 at 0.7500 0.2619 0.0166; neighbours 8 N at 2.37–2.61 Å
Ta ×4 at 0.5000 0.5000 0.4278; neighbours 6 N at 1.97–2.45 Å
N ×4 at 0.7500 0.4282 0.5033; neighbours 2 Ta at 2.06 Å, 2 Th at 2.37–2.43 Å
N ×8 at 0.5561 0.1330 0.5262; neighbours 2 Ta at 1.97–2.45 Å, 3 Th at 2.57–2.61 Å
Volume 65.5 Å³ per formula unit, formation energy -7.15 eV per formula unit

---

### BaEuYSnO6
Space group R3 (No. 146), 30 atoms in the conventional cell
Cell: a = 5.812 Å, c = 14.972 Å
Ba ×3 at 0.6667 0.3333 0.5755; neighbours 12 O at 2.62–3.24 Å
Eu ×3 at 0.3333 0.6667 0.3807; neighbours 6 O at 2.34–2.40 Å
Y ×3 at 0.0000 0.0000 0.4945; neighbours 6 O at 2.21–2.27 Å
Sn ×3 at 0.6667 0.3333 0.3356; neighbours 6 O at 2.05–2.10 Å
O ×9 at 0.6755 0.7841 0.5980; neighbours 1 Sn at 2.05 Å, 1 Y at 2.27 Å, 1 Eu at 2.40 Å, 2 Ba at 2.62–3.24 Å
O ×9 at 0.3535 0.2865 0.4176; neighbours 1 Sn at 2.10 Å, 1 Y at 2.21 Å, 1 Eu at 2.34 Å, 2 Ba at 2.91–3.24 Å
Volume 146.0 Å³ per formula unit, formation energy -30.95 eV per formula unit

---

### CSbP3N3Cl15
Space group P-1 (No. 2), 46 atoms in the conventional cell
Cell: a = 8.702 Å, b = 10.022 Å, c = 14.066 Å, α = 85.33 °, β = 80.86 °, γ = 79.39 °
Sb ×2 at 0.7987 0.6910 0.7217; neighbours 3 Cl at 2.33–2.36 Å
P ×2 at 0.9028 0.0987 0.6987; neighbours 1 N at 1.66 Å, 2 Cl at 2.09–2.12 Å
P ×2 at 0.5995 0.6919 0.1983; neighbours 1 N at 1.55 Å, 3 Cl at 1.97 Å
P ×2 at 0.2497 0.8245 0.9982; neighbours 1 N at 1.55 Å, 3 Cl at 1.97–1.99 Å
C ×2 at 0.3162 0.7977 0.1729; neighbours 3 N at 1.31–1.37 Å
N ×2 at 0.2087 0.8238 0.1092; neighbours 1 C at 1.37 Å, 1 P at 1.55 Å
N ×2 at 0.7234 0.1844 0.7349; neighbours 1 C at 1.31 Å, 1 P at 1.66 Å
N ×2 at 0.4696 0.7498 0.1345; neighbours 1 C at 1.37 Å, 1 P at 1.55 Å
Cl ×2 at 0.0719 0.6697 0.7106; neighbours 1 Sb at 2.33 Å
Cl ×2 at 0.9465 0.1636 0.0573; neighbours 1 P at 1.97 Å
Cl ×2 at 0.6588 0.8156 0.2836; neighbours 1 P at 1.98 Å
Cl ×2 at 0.3923 0.6649 0.9379; neighbours 1 P at 1.99 Å
Cl ×2 at 0.4003 0.3528 0.4876; neighbours 1 Cl at 2.00 Å
Cl ×2 at 0.2040 0.3677 0.8896; neighbours 1 P at 1.97 Å
Cl ×2 at 0.5632 0.5299 0.2834; neighbours 1 P at 1.98 Å
Cl ×2 at 0.3440 0.9826 0.9372; neighbours 1 P at 1.99 Å
Cl ×2 at 0.9944 0.2410 0.5989; neighbours 1 P at 2.09 Å
Cl ×2 at 0.2666 0.1533 0.1555; neighbours 1 Sb at 2.35 Å
Cl ×2 at 0.6155 0.1615 0.2900; neighbours 1 Cl at 2.00 Å
Cl ×2 at 0.7624 0.4838 0.5354; neighbours 1 Cl at 2.00 Å
Cl ×2 at 0.3137 0.9026 0.5833; neighbours 1 Cl at 2.00 Å
Cl ×2 at 0.7832 0.5023 0.8319; neighbours 1 Sb at 2.36 Å
Cl ×2 at 0.1625 0.0187 0.4017; neighbours 1 P at 2.12 Å
Volume 594.4 Å³ per formula unit, formation energy -11.72 eV per formula unit

---

### Pb2Mn2CrO9
Space group P-1 (No. 2), 28 atoms in the conventional cell
Cell: a = 5.004 Å, b = 7.539 Å, c = 10.222 Å, α = 91.71 °, β = 99.16 °, γ = 109.27 °
Mn ×2 at 0.4011 0.8045 0.5011; neighbours 6 O at 1.85–1.96 Å, 1 Mn at 2.79 Å
Mn ×2 at 0.8038 0.6058 0.5070; neighbours 6 O at 1.83–1.98 Å
Cr ×2 at 0.1913 0.7654 0.0476; neighbours 4 O at 1.62–1.68 Å
Pb ×2 at 0.8963 0.9615 0.2582; neighbours 7 O at 2.30–2.94 Å
Pb ×2 at 0.4969 0.3922 0.1801; neighbours 9 O at 2.51–2.93 Å
O ×2 at 0.4559 0.6737 0.0652; neighbours 1 Cr at 1.67 Å, 3 Pb at 2.51–2.94 Å
O ×2 at 0.9556 0.6512 0.1347; neighbours 1 Cr at 1.62 Å, 2 Pb at 2.60–2.75 Å
O ×2 at 0.0450 0.7362 0.8858; neighbours 1 Cr at 1.68 Å, 3 Pb at 2.53–2.93 Å
O ×2 at 0.3108 0.9892 0.1052; neighbours 1 Cr at 1.65 Å, 2 Pb at 2.75–2.91 Å
O ×2 at 0.1720 0.6106 0.5986; neighbours 3 Mn at 1.92–1.98 Å, 1 Pb at 2.59 Å
O ×2 at 0.5552 0.4073 0.5986; neighbours 3 Mn at 1.91–1.97 Å, 1 Pb at 2.78 Å
O ×2 at 0.5777 0.9850 0.3942; neighbours 2 Mn at 1.85 Å, 1 Pb at 2.32 Å
O ×2 at 0.7414 0.7872 0.6120; neighbours 2 Mn at 1.85–1.93 Å, 2 Pb at 2.33–2.77 Å
O ×2 at 0.0307 0.7722 0.4093; neighbours 2 Mn at 1.83–1.87 Å, 1 Pb at 2.30 Å
Volume 179.0 Å³ per formula unit, formation energy -23.27 eV per formula unit

---

### MgYCu4
Space group F-43m (No. 216), 24 atoms in the conventional cell
Cell: a = 7.196 Å
Y ×4 at 0.0000 0.0000 0.5000; neighbours 12 Cu at 2.99 Å, 4 Mg at 3.12 Å
Mg ×4 at 0.7500 0.2500 0.7500; neighbours 12 Cu at 2.98 Å, 4 Y at 3.12 Å
Cu ×16 at 0.8763 0.3763 0.3763; neighbours 6 Cu at 2.52–2.57 Å, 3 Mg at 2.98 Å, 3 Y at 2.99 Å
Volume 93.2 Å³ per formula unit, formation energy -1.25 eV per formula unit

---

### TbRu2P2
Space group I4/mmm (No. 139), 10 atoms in the conventional cell
Cell: a = 4.022 Å, c = 9.497 Å
Tb ×2 at 0.0000 0.0000 0.0000; neighbours 10 P at 3.08–3.57 Å, 8 Ru at 3.11 Å, 4 Tb at 4.02 Å
P ×4 at 0.5000 0.5000 0.8754; neighbours 4 Ru at 2.34 Å, 1 P at 2.37 Å, 5 Tb at 3.08–3.57 Å
Ru ×4 at 0.0000 0.5000 0.7500; neighbours 4 P at 2.34 Å, 4 Ru at 2.84 Å, 4 Tb at 3.11 Å
Volume 76.8 Å³ per formula unit, formation energy -5.35 eV per formula unit